Solid-state reactions, energies at 0 K (calculated)

2 AlCl3 + MgCl2 -> MgAl2Cl8   0.08 ± 0.08 eV
Cr2O3 + 5 H2O -> 2 CrH5O4   0.72 ± 0.6 eV


V2O5 + 3 MnO = Mn3V2O8
Formation energies (kcal/mol): V2O5 -375; MnO -94; Mn3V2O8 -699.
ΔE = 1×(-699) − 1×(-375) − 3×(-94) = -42 ± 5 kcal/mol

5 P2O5 + Eu2O3 = 2 EuP5O14
Formation energies (kcal/mol): P2O5 -363.7; Eu2O3 -398.4; EuP5O14 -1204.9.
ΔE = 2×(-1204.9) − 5×(-363.7) − 1×(-398.4) ≈ -193 ± 15 kcal/mol

SbCl5 + KCl = KSbCl6
Formation energies (kcal/mol): SbCl5 -112.1; KCl -104.4; KSbCl6 -231.7.
ΔE = 1×(-231.7) − 1×(-112.1) − 1×(-104.4) ≈ -15 ± 1.3 kcal/mol

BaTe + Tb2Te3 = BaTb2Te4
Formation energies (kcal/mol): BaTe -97; Tb2Te3 -188; BaTb2Te4 -292.
ΔE = 1×(-292) − 1×(-97) − 1×(-188) = -7 ± 5 kcal/mol

UO3 + Cr2O3 = Cr2UO6
Formation energies (kcal/mol): UO3 -297.0; Cr2O3 -270.9; Cr2UO6 -573.5.
ΔE = 1×(-573.5) − 1×(-297.0) − 1×(-270.9) ≈ -6 ± 3 kcal/mol

SiO2 + 2 Ag2O = Ag4SiO4
Formation energies (kcal/mol): SiO2 -220.3; Ag2O -8.3; Ag4SiO4 -238.8.
ΔE = 1×(-238.8) − 1×(-220.3) − 2×(-8.3) ≈ -2 ± 3 kcal/mol

2 MnO + K2O = K2Mn2O3
Formation energies (kcal/mol): MnO -94; K2O -84; K2Mn2O3 -289.
ΔE = 1×(-289) − 2×(-94) − 1×(-84) = -17 ± 3 kcal/mol

Cr2Se3 + Tb2Se3 = 2 TbCrSe3
Formation energies (kcal/mol): Cr2Se3 -83; Tb2Se3 -250; TbCrSe3 -165.
ΔE = 2×(-165) − 1×(-83) − 1×(-250) = 3 ± 7 kcal/mol


PbF4 + MgF2 → MgPbF6   -0.32 ± 0.06 eV
SnS2 + 2 Li2S → Li4SnS4   -0.35 ± 0.2 eV
3 MgO + MnO → Mg3MnO4   0.20 ± 0.13 eV
InI3 + RbI → RbInI4   -0.34 ± 0.04 eV
Al2Te3 + 3 Cs2Te → 2 Cs3AlTe3   -2.64 ± 0.4 eV
Lu2Se3 + Pr2Se3 → 2 PrLuSe3   -0.13 ± 0.3 eV
3 Bi2O3 + 2 BaO → Ba2Bi6O11   0.92 ± 0.3 eV
K2S + ZnS → K2ZnS2   -0.57 ± 0.11 eV